Crystal structure (calculated, machine-learned potential, ±0.03 eV per atom)

### SmRe3O15
Space group Pna2_1 (No. 33), 76 atoms in the conventional cell
Cell: a = 14.857 Å, b = 8.459 Å, c = 10.438 Å
Sm ×4 at 0.8448 0.7508 0.7041; neighbours 9 O at 2.32–2.68 Å
Re ×4 at 0.5853 0.7706 0.8496; neighbours 4 O at 1.71–1.75 Å
Re ×4 at 0.6537 0.5652 0.5048; neighbours 4 O at 1.71–1.76 Å
Re ×4 at 0.8082 0.5852 0.0510; neighbours 4 O at 1.71–1.75 Å
O ×4 at 0.5929 0.4855 0.6275; neighbours 1 Re at 1.71 Å
O ×4 at 0.5701 0.6069 0.9429; neighbours 1 Re at 1.71 Å
O ×4 at 0.9256 0.0277 0.6760; neighbours 1 Sm at 2.65 Å
O ×4 at 0.6920 0.7598 0.7781; neighbours 1 Re at 1.75 Å, 1 Sm at 2.40 Å
O ×4 at 0.7645 0.6012 0.5539; neighbours 1 Re at 1.75 Å, 1 Sm at 2.34 Å
O ×4 at 0.9178 0.7537 0.4703; neighbours 1 Sm at 2.67 Å
O ×4 at 0.8477 0.5953 0.8928; neighbours 1 Re at 1.75 Å, 1 Sm at 2.37 Å
O ×4 at 0.6057 0.7424 0.4666; neighbours 1 Re at 1.71 Å
O ×4 at 0.5773 0.9342 0.9446; neighbours 1 Re at 1.71 Å
O ×4 at 0.1517 0.0590 0.3695; neighbours 1 Re at 1.76 Å, 1 Sm at 2.36 Å
O ×4 at 0.9031 0.4514 0.6843; neighbours 1 Sm at 2.68 Å
O ×4 at 0.8952 0.5576 0.1553; neighbours 1 Re at 1.71 Å
O ×4 at 0.4990 0.7743 0.7350; neighbours 1 Re at 1.75 Å, 1 Sm at 2.32 Å
O ×4 at 0.7569 0.7608 0.0869; neighbours 1 Re at 1.71 Å
O ×4 at 0.7287 0.4345 0.0705; neighbours 1 Re at 1.75 Å, 1 Sm at 2.36 Å
Volume 328.0 Å³ per formula unit, formation energy -23.67 eV per formula unit